Relaxed crystal structures (computed, ±1.2 kcal/mol per atom)

### TaMn2
Space group P6_3/mmc (No. 194), 12 atoms in the conventional cell
Cell: a = 4.833 Å, c = 7.915 Å
Ta ×4 at 0.3333 0.6667 0.0633; neighbours 12 Mn at 2.83 Å, 4 Ta at 2.96 Å
Mn ×2 at 0.0000 0.0000 0.0000; neighbours 6 Mn at 2.45 Å, 6 Ta at 2.83 Å
Mn ×6 at 0.8284 0.6569 0.2500; neighbours 6 Mn at 2.35–2.49 Å, 6 Ta at 2.83 Å
Volume 40.0 Å³ per formula unit, formation energy -15 kcal/mol
Same arrangement of atoms: TbRu2, HfTc2, Be2V, ErOs2

### BeCrPt2
Space group Cm (No. 8), 8 atoms in the conventional cell
Cell: a = 9.036 Å, b = 2.745 Å, c = 4.374 Å, β = 108.09 °
Be ×2 at 0.0020 0.5000 0.8110; neighbours 7 Pt at 2.36–2.71 Å, 2 Cr at 2.60 Å
Cr ×2 at 0.7653 0.0000 0.4647; neighbours 7 Pt at 2.53–2.63 Å, 2 Be at 2.60 Å, 2 Cr at 2.75 Å
Pt ×2 at 0.0073 0.0000 0.2912; neighbours 4 Be at 2.50–2.67 Å, 3 Cr at 2.53–2.61 Å, 6 Pt at 2.75–2.89 Å
Pt ×2 at 0.7253 0.5000 0.9332; neighbours 3 Be at 2.36–2.71 Å, 4 Cr at 2.58–2.63 Å, 6 Pt at 2.75–2.89 Å
Volume 51.6 Å³ per formula unit, formation energy -28 kcal/mol

### Li7CoMn4O12
Space group P1 (No. 1), 48 atoms in the conventional cell
Cell: a = 5.730 Å, b = 5.760 Å, c = 14.111 Å, α = 91.61 °, β = 90.34 °, γ = 119.38 °
Li ×1 at 0.1650 0.3228 0.6636; neighbours 6 O at 2.02–2.17 Å
Li ×1 at 0.1651 0.8334 0.6591; neighbours 6 O at 1.99–2.35 Å
Li ×1 at 0.6785 0.3397 0.1719; neighbours 6 O at 2.08–2.27 Å
Li ×1 at 0.6757 0.8414 0.1702; neighbours 6 O at 2.11–2.26 Å
Li ×1 at 0.1684 0.8371 0.1673; neighbours 6 O at 2.01–2.08 Å
Li ×1 at 0.1678 0.3370 0.1677; neighbours 6 O at 2.01–2.10 Å
Li ×1 at 0.3389 0.1667 0.8316; neighbours 6 O at 2.07–2.26 Å
Li ×1 at 0.3399 0.6675 0.8306; neighbours 6 O at 1.99–2.26 Å
Li ×1 at 0.9917 0.4960 0.4986; neighbours 6 O at 2.05–2.28 Å
Li ×1 at 0.9901 0.9900 0.5027; neighbours 6 O at 1.98–2.35 Å
Li ×1 at 0.8412 0.1816 0.3297; neighbours 6 O at 1.99–2.17 Å
Li ×1 at 0.8404 0.6819 0.3297; neighbours 6 O at 2.00–2.15 Å
Li ×1 at 0.4935 0.9921 0.0052; neighbours 6 O at 1.97–2.17 Å
Li ×1 at 0.4892 0.4842 0.0086; neighbours 6 O at 1.95–2.34 Å
Mn ×1 at 0.0093 0.0001 0.0065; neighbours 6 O at 1.76–2.05 Å
Mn ×1 at 0.0064 0.4972 0.0062; neighbours 6 O at 1.77–2.04 Å
Mn ×1 at 0.3264 0.1758 0.3265; neighbours 6 O at 1.78–2.03 Å
Mn ×1 at 0.3265 0.6752 0.3261; neighbours 6 O at 1.78–2.00 Å
Mn ×1 at 0.8315 0.6608 0.8335; neighbours 6 O at 1.90–2.14 Å
Mn ×1 at 0.8306 0.1595 0.8332; neighbours 6 O at 1.88–1.95 Å
Mn ×1 at 0.5009 0.5029 0.5013; neighbours 6 O at 1.89–2.14 Å
Mn ×1 at 0.4997 0.0021 0.4992; neighbours 6 O at 1.89–2.18 Å
Co ×1 at 0.6637 0.3263 0.6659; neighbours 6 O at 2.01–2.10 Å
Co ×1 at 0.6673 0.8295 0.6674; neighbours 6 O at 1.92–1.95 Å
O ×1 at 0.1365 0.3065 0.9216; neighbours 3 Mn at 1.95–1.99 Å, 3 Li at 2.12–2.26 Å
O ×1 at 0.1339 0.8071 0.9231; neighbours 3 Mn at 1.95–1.99 Å, 3 Li at 2.11–2.26 Å
O ×1 at 0.1951 0.8624 0.4081; neighbours 3 Mn at 1.95–1.99 Å, 3 Li at 2.07–2.28 Å
O ×1 at 0.1957 0.3665 0.4090; neighbours 3 Mn at 1.97–1.98 Å, 3 Li at 2.07–2.35 Å
O ×1 at 0.9855 0.4787 0.7639; neighbours 2 Mn at 1.91–1.92 Å, 3 Li at 1.99–2.35 Å, 1 Co at 2.10 Å
O ×1 at 0.9857 0.0084 0.7500; neighbours 2 Mn at 1.91–2.14 Å, 1 Co at 1.95 Å, 3 Li at 2.03–2.16 Å
O ×1 at 0.3321 0.1473 0.5775; neighbours 2 Mn at 1.90–2.12 Å, 3 Li at 1.99–2.08 Å, 1 Co at 2.05 Å
O ×1 at 0.3485 0.6542 0.5867; neighbours 2 Mn at 1.92–2.18 Å, 1 Co at 1.94 Å, 3 Li at 2.02–2.15 Å
O ×1 at 0.8136 0.6634 0.5851; neighbours 2 Co at 1.92–2.08 Å, 1 Mn at 1.94 Å, 3 Li at 2.02–2.09 Å
O ×1 at 0.8059 0.1303 0.5857; neighbours 2 Co at 1.93–2.01 Å, 1 Mn at 1.94 Å, 3 Li at 1.98–2.25 Å
O ×1 at 0.5287 0.5265 0.7500; neighbours 1 Mn at 1.90 Å, 2 Co at 1.95–2.04 Å, 3 Li at 1.99–2.18 Å
O ×1 at 0.5250 0.9964 0.7532; neighbours 1 Mn at 1.88 Å, 2 Co at 1.94–2.10 Å, 3 Li at 2.02–2.21 Å
O ×1 at 0.6481 0.3499 0.4175; neighbours 3 Mn at 1.89–2.13 Å, 3 Li at 2.05–2.17 Å
O ×1 at 0.6433 0.8451 0.4156; neighbours 3 Mn at 1.89–2.14 Å, 3 Li at 2.11–2.15 Å
O ×1 at 0.6823 0.3136 0.9156; neighbours 3 Mn at 1.89–2.13 Å, 3 Li at 2.07–2.22 Å
O ×1 at 0.6968 0.8497 0.9103; neighbours 3 Mn at 1.93–2.05 Å, 3 Li at 2.09–2.34 Å
O ×1 at 0.4845 0.9996 0.2581; neighbours 2 Mn at 1.91 Å, 4 Li at 2.01–2.14 Å
O ×1 at 0.4842 0.4976 0.2580; neighbours 2 Mn at 1.91 Å, 4 Li at 2.01–2.16 Å
O ×1 at 0.8520 0.1761 0.0745; neighbours 2 Mn at 1.90 Å, 4 Li at 2.02–2.19 Å
O ×1 at 0.8474 0.6748 0.0723; neighbours 2 Mn at 1.90 Å, 4 Li at 1.98–2.23 Å
O ×1 at 0.3078 0.1510 0.0753; neighbours 1 Mn at 1.76 Å, 5 Li at 1.95–2.27 Å
O ×1 at 0.3086 0.6522 0.0736; neighbours 1 Mn at 1.77 Å, 5 Li at 1.95–2.26 Å
O ×1 at 0.0259 0.0212 0.2568; neighbours 1 Mn at 1.78 Å, 5 Li at 1.99–2.11 Å
O ×1 at 0.0251 0.5207 0.2560; neighbours 1 Mn at 1.78 Å, 5 Li at 2.00–2.08 Å
Volume 202.8 Å³ per formula unit, formation energy -1151 kcal/mol

### V11Sb9O40
Space group P2/m (No. 10), 60 atoms in the conventional cell
Cell: a = 4.576 Å, b = 3.079 Å, c = 45.738 Å, β = 90.06 °
V ×2 at 0.4406 0.0000 0.2519; neighbours 6 O at 1.90–2.05 Å
V ×2 at 0.5101 0.0000 0.9497; neighbours 6 O at 2.00 Å
V ×2 at 0.5307 0.0000 0.8490; neighbours 6 O at 1.99 Å
V ×2 at 0.9395 0.5000 0.2972; neighbours 6 O at 1.74–2.12 Å
V ×2 at 0.9776 0.5000 0.3993; neighbours 6 O at 1.99–2.00 Å
V ×1 at 0.0000 0.5000 0.5000; neighbours 6 O at 2.00 Å
Sb ×2 at 0.4663 0.0000 0.3491; neighbours 6 O at 1.94–2.01 Å
Sb ×2 at 0.4890 0.0000 0.4497; neighbours 6 O at 1.93–2.00 Å
Sb ×2 at 0.0201 0.5000 0.8994; neighbours 6 O at 1.93–2.00 Å
Sb ×1 at 0.0000 0.5000 0.0000; neighbours 6 O at 1.93–2.00 Å
Sb ×2 at 0.0404 0.5000 0.7988; neighbours 6 O at 1.94–2.01 Å
O ×2 at 0.7787 0.0000 0.3199; neighbours 1 Sb at 1.96 Å, 2 V at 2.00 Å
O ×2 at 0.1731 0.0000 0.3796; neighbours 1 Sb at 1.94 Å, 2 V at 2.00 Å
O ×2 at 0.7840 0.0000 0.4195; neighbours 1 Sb at 1.93 Å, 2 V at 2.00 Å
O ×2 at 0.2357 0.0000 0.7790; neighbours 2 Sb at 2.00 Å, 1 V at 2.05 Å
O ×2 at 0.8415 0.0000 0.8186; neighbours 1 V at 1.99 Å, 2 Sb at 2.01 Å
O ×2 at 0.2001 0.0000 0.9804; neighbours 1 V at 2.00 Å, 2 Sb at 2.00 Å
O ×2 at 0.3108 0.5000 0.5307; neighbours 1 V at 2.00 Å, 2 Sb at 2.00 Å
O ×2 at 0.2731 0.5000 0.3293; neighbours 2 Sb at 1.99 Å, 1 V at 2.12 Å
O ×2 at 0.3330 0.5000 0.6311; neighbours 1 V at 1.99 Å, 2 Sb at 2.01 Å
O ×2 at 0.6629 0.5000 0.2711; neighbours 3 V at 1.74–2.04 Å
O ×2 at 0.2887 0.5000 0.4302; neighbours 2 Sb at 2.00 Å, 1 V at 2.00 Å
O ×2 at 0.3145 0.5000 0.9297; neighbours 1 Sb at 1.93 Å, 2 V at 2.00 Å
O ×2 at 0.3356 0.5000 0.8291; neighbours 1 Sb at 1.94 Å, 2 V at 2.00 Å
O ×2 at 0.2754 0.5000 0.1309; neighbours 1 Sb at 1.93 Å, 2 V at 2.00 Å
O ×2 at 0.7383 0.5000 0.7691; neighbours 1 Sb at 1.94 Å, 2 V at 1.99 Å
O ×2 at 0.2946 0.5000 0.0303; neighbours 1 Sb at 1.93 Å, 2 V at 2.00 Å
O ×2 at 0.1532 0.0000 0.2817; neighbours 3 V at 1.90–1.96 Å
O ×2 at 0.1949 0.0000 0.4801; neighbours 1 Sb at 1.93 Å, 2 V at 2.00 Å
O ×2 at 0.2200 0.0000 0.8798; neighbours 2 Sb at 2.00 Å, 1 V at 2.00 Å
O ×2 at 0.8203 0.0000 0.9190; neighbours 1 V at 2.00 Å, 2 Sb at 2.00 Å
Volume 644.4 Å³ per formula unit, formation energy -2939 kcal/mol

### NaRuO2
Space group C2/m (No. 12), 8 atoms in the conventional cell
Cell: a = 5.619 Å, b = 2.833 Å, c = 5.509 Å, β = 106.93 °
Na ×2 at 0.5000 0.5000 0.0000; neighbours 6 O at 2.31–2.39 Å
Ru ×2 at 0.0000 0.5000 0.5000; neighbours 6 O at 2.06–2.09 Å
O ×4 at 0.7416 0.5000 0.7073; neighbours 3 Ru at 2.06–2.09 Å, 3 Na at 2.31–2.39 Å
Volume 41.9 Å³ per formula unit, formation energy -118 kcal/mol

### CaCrP2O7
Space group P2_1/c (No. 14), 44 atoms in the conventional cell
Cell: a = 7.372 Å, b = 8.789 Å, c = 9.078 Å, β = 117.73 °
Ca ×4 at 0.2378 0.9569 0.3909; neighbours 7 O at 2.30–2.82 Å
Cr ×4 at 0.7256 0.0704 0.1053; neighbours 6 O at 2.05–2.37 Å
P ×4 at 0.5536 0.7250 0.7397; neighbours 4 O at 1.50–1.60 Å
P ×4 at 0.0112 0.2463 0.4590; neighbours 4 O at 1.50–1.61 Å
O ×4 at 0.2326 0.1920 0.5997; neighbours 2 P at 1.60 Å, 1 Ca at 2.82 Å
O ×4 at 0.5592 0.6274 0.1569; neighbours 1 P at 1.51 Å, 2 Ca at 2.30–2.58 Å
O ×4 at 0.0327 0.3877 0.3761; neighbours 1 P at 1.50 Å, 1 Cr at 2.34 Å, 1 Ca at 2.39 Å
O ×4 at 0.4689 0.0877 0.8729; neighbours 1 P at 1.54 Å, 2 Cr at 2.07 Å
O ×4 at 0.9523 0.1028 0.3518; neighbours 1 P at 1.53 Å, 1 Cr at 2.10 Å, 1 Ca at 2.35 Å
O ×4 at 0.8799 0.2341 0.0460; neighbours 1 P at 1.52 Å, 1 Cr at 2.05 Å, 1 Ca at 2.32 Å
O ×4 at 0.4001 0.7796 0.3046; neighbours 1 P at 1.50 Å, 1 Ca at 2.31 Å, 1 Cr at 2.37 Å
Volume 130.1 Å³ per formula unit, formation energy -692 kcal/mol